Crystal structures (computed, ±0.7 kcal/mol per atom)

Na2CaP2O8
Space group P2_1 (No. 4), 26 atoms in the conventional cell
Cell: a = 5.318 Å, b = 7.189 Å, c = 9.392 Å, β = 95.98 °
Na ×2 at 0.7295 0.0120 0.2083
Na ×2 at 0.2026 0.2581 0.4104
Ca ×2 at 0.7107 0.5026 0.2325
P ×2 at 0.2655 0.7549 0.3923
P ×2 at 0.2204 0.2967 0.0974
O ×2 at 0.9664 0.2793 0.1524
O ×2 at 0.5404 0.7499 0.3623
O ×2 at 0.1258 0.9374 0.3400
O ×2 at 0.1232 0.5810 0.3456
O ×2 at 0.2351 0.8085 0.5502
O ×2 at 0.4312 0.2372 0.2089
O ×2 at 0.2360 0.2237 0.9450
O ×2 at 0.7151 0.9996 0.9521
Volume 178.6 Å³ per formula unit, formation energy -709 kcal/mol

---

NaCaPO4
Space group Pna2_1 (No. 33), 84 atoms in the conventional cell
Cell: a = 20.264 Å, b = 9.085 Å, c = 5.387 Å
Na ×4 at 0.7775 0.4260 0.2860
Na ×4 at 0.0564 0.9354 0.7365
Na ×4 at 0.3910 0.9248 0.7662
Ca ×4 at 0.1657 0.7977 0.2960
Ca ×4 at 0.3317 0.7058 0.2712
Ca ×4 at 0.4987 0.7987 0.2347
P ×4 at 0.4251 0.0877 0.2748
P ×4 at 0.5928 0.4125 0.2420
P ×4 at 0.2421 0.9177 0.7756
O ×4 at 0.4178 0.1929 0.0532
O ×4 at 0.3947 0.1560 0.5106
O ×4 at 0.3906 0.9410 0.2169
O ×4 at 0.4979 0.0589 0.3336
O ×4 at 0.2266 0.3552 0.0376
O ×4 at 0.0774 0.1649 0.4887
O ×4 at 0.2477 0.3098 0.4924
O ×4 at 0.2255 0.5670 0.3365
O ×4 at 0.3311 0.4405 0.2199
O ×4 at 0.0719 0.1866 0.0241
O ×4 at 0.3335 0.5568 0.7202
O ×4 at 0.4452 0.4404 0.7299
Volume 82.6 Å³ per formula unit, formation energy -483 kcal/mol

---

Na2CaP4O12
Space group P4/nbm (No. 125), 38 atoms in the conventional cell, origin choice 2
Cell: a = 9.603 Å, c = 4.925 Å
Na ×4 at 0.5000 0.5000 0.5000
Ca ×2 at 0.7500 0.7500 0.5000
P ×8 at 0.7500 0.0321 0.0000
O ×8 at 0.8629 0.1371 0.1288
O ×16 at 0.5436 0.6887 0.2327
Volume 227.1 Å³ per formula unit, formation energy -1182 kcal/mol
Same arrangement of atoms: Li2MnP4O12, K2SrV4O12, Li2FeP4O12, Na2SrP4O12

---

Na4CaP6O18
Space group C2/c (No. 15), 116 atoms in the conventional cell
Cell: a = 13.030 Å, b = 8.041 Å, c = 13.946 Å, β = 95.91 °
Na ×8 at 0.3368 0.8801 0.0308
Na ×8 at 0.8336 0.8721 0.0844
Ca ×4 at 0.5000 0.8811 0.7500
P ×8 at 0.9071 0.0522 0.8847
P ×8 at 0.7702 0.8628 0.7488
P ×8 at 0.4146 0.1958 0.8880
O ×8 at 0.4867 0.6774 0.8675
O ×8 at 0.8400 0.0775 0.9626
O ×8 at 0.4658 0.3768 0.8997
O ×8 at 0.8398 0.0211 0.7834
O ×8 at 0.6774 0.8570 0.8029
O ×8 at 0.7585 0.8649 0.6426
O ×8 at 0.3469 0.2138 0.7854
O ×8 at 0.4992 0.0773 0.8743
O ×8 at 0.3462 0.1649 0.9645
Volume 363.4 Å³ per formula unit, formation energy -1762 kcal/mol

---

Na7Ca4P3S3O24
Space group P1 (No. 1), 123 atoms in the conventional cell
Cell: a = 9.089 Å, b = 9.196 Å, c = 21.743 Å, α = 89.33 °, β = 89.49 °, γ = 60.40 °
Na: neighbours 6 to 9 O at 2.18–3.05 Å
Ca: neighbours 6 to 8 O at 2.22–3.09 Å
P: neighbours 4 O at 1.52–1.56 Å
S: neighbours 4 O at 1.46–1.50 Å
O: neighbours 0 to 1 P at 1.52–1.56 Å, 0 to 2 Ca at 2.22–3.09 Å, 0 to 3 Na at 2.18–3.05 Å, 0 to 1 S at 1.46–1.50 Å
Volume 526.7 Å³ per formula unit, formation energy -2440 kcal/mol

---

Na3Ca2PS2O12
Space group Cc (No. 9), 240 atoms in the conventional cell
Cell: a = 15.723 Å, b = 9.175 Å, c = 22.106 Å, β = 90.63 °
Na ×4 at 0.5009 0.1489 0.2634
Na ×4 at 0.6702 0.6964 0.2342
Na ×4 at 0.8348 0.1637 0.5868
Na ×4 at 0.5209 0.1572 0.5882
Na ×4 at 0.1549 0.1302 0.9430
Na ×4 at 0.4891 0.1519 0.9028
Na ×4 at 0.9830 0.9862 0.4971
Na ×4 at 0.3263 0.9672 0.8339
Na ×4 at 0.6748 0.0428 0.1741
Ca ×4 at 0.5000 0.5074 0.3410
Ca ×4 at 0.0179 0.9850 0.6506
Ca ×4 at 0.3229 0.0288 0.6733
Ca ×4 at 0.3379 0.9820 0.9923
Ca ×4 at 0.6707 0.0025 0.0113
Ca ×4 at 0.6701 0.9922 0.3238
P ×4 at 0.5001 0.8319 0.2452
P ×4 at 0.1724 0.8402 0.5848
P ×4 at 0.5111 0.8344 0.9165
S ×4 at 0.1547 0.8633 0.2736
S ×4 at 0.3470 0.3468 0.2385
S ×4 at 0.3293 0.2990 0.5885
S ×4 at 0.4908 0.8321 0.5750
S ×4 at 0.6694 0.2972 0.9012
S ×4 at 0.8266 0.8340 0.9238
O ×4 at 0.4994 0.7370 0.3021
O ×4 at 0.1439 0.8829 0.3385
O ×4 at 0.4037 0.3572 0.2917
O ×4 at 0.4989 0.2609 0.6873
O ×4 at 0.8918 0.1029 0.6845
O ×4 at 0.0806 0.0624 0.7436
O ×4 at 0.7903 0.7937 0.6483
O ×4 at 0.4274 0.8776 0.6197
O ×4 at 0.1898 0.9197 0.6449
O ×4 at 0.3723 0.8451 0.0794
O ×4 at 0.2358 0.1104 0.0372
O ×4 at 0.4596 0.1299 0.0141
O ×4 at 0.6596 0.1470 0.9250
O ×4 at 0.7965 0.8829 0.9834
O ×4 at 0.5659 0.8723 0.9726
O ×4 at 0.6874 0.7189 0.3364
O ×4 at 0.5535 0.1032 0.3597
O ×4 at 0.7756 0.0996 0.3759
O ×4 at 0.5895 0.6247 0.4126
O ×4 at 0.5037 0.3321 0.4150
O ×4 at 0.4165 0.6239 0.4180
O ×4 at 0.8933 0.9155 0.5836
O ×4 at 0.5024 0.6732 0.5784
O ×4 at 0.5805 0.3764 0.5654
O ×4 at 0.4250 0.0609 0.7460
O ×4 at 0.3231 0.8077 0.7314
O ×4 at 0.2342 0.0676 0.7552
O ×4 at 0.2387 0.8779 0.9300
O ×4 at 0.3199 0.1736 0.9192
O ×4 at 0.4236 0.9084 0.9190
O ×4 at 0.7647 0.1835 0.0410
O ×4 at 0.6820 0.8280 0.0934
O ×4 at 0.5723 0.0921 0.0874
O ×4 at 0.5839 0.9215 0.2441
O ×4 at 0.6526 0.2088 0.2561
O ×4 at 0.7689 0.9323 0.2466
Volume 265.7 Å³ per formula unit, formation energy -1149 kcal/mol


Crystal structures (±3 kJ/mol per atom)

Na2CaScPS2O12
Space group Cc (No. 9), 228 atoms in the conventional cell
Cell: a = 15.575 Å, b = 8.926 Å, c = 22.359 Å, β = 91.73 °
Na ×4 at 0.3231 0.3170 0.2434; neighbours 7 O at 2.27–2.65 Å
Na ×4 at 0.4802 0.8502 0.5923; neighbours 8 O at 2.29–3.04 Å
Na ×4 at 0.0138 0.3210 0.9111; neighbours 7 O at 2.29–2.63 Å
Na ×4 at 0.4809 0.5353 0.5026; neighbours 6 O at 2.31–2.99 Å
Na ×4 at 0.1508 0.5118 0.8297; neighbours 6 O at 2.38–2.84 Å
Na ×4 at 0.2887 0.9785 0.1625; neighbours 5 O at 2.31–2.69 Å
Ca ×4 at 0.0058 0.0090 0.3566; neighbours 6 O at 2.20–2.45 Å
Ca ×4 at 0.1654 0.4939 0.6816; neighbours 6 O at 2.20–2.37 Å
Ca ×4 at 0.3324 1.0000 0.0155; neighbours 6 O at 2.18–2.31 Å
Sc ×4 at 0.4961 0.5057 0.6519; neighbours 6 O at 2.02–2.24 Å
Sc ×4 at 0.1741 0.4864 0.9802; neighbours 6 O at 2.01–2.20 Å
Sc ×4 at 0.3391 0.9956 0.3172; neighbours 6 O at 2.01–2.24 Å
P ×4 at 0.4979 0.1987 0.2576; neighbours 4 O at 1.51–1.57 Å
P ×4 at 0.3176 0.6578 0.5915; neighbours 4 O at 1.51–1.56 Å
P ×4 at 0.4866 0.1406 0.9297; neighbours 4 O at 1.50–1.58 Å
S ×4 at 0.3575 0.6649 0.2474; neighbours 4 O at 1.45–1.48 Å
S ×4 at 0.1536 0.1463 0.2534; neighbours 4 O at 1.44–1.49 Å
S ×4 at 0.1611 0.2053 0.5825; neighbours 4 O at 1.45–1.49 Å
S ×4 at 0.0251 0.6817 0.5706; neighbours 4 O at 1.46–1.49 Å
S ×4 at 0.3225 0.6966 0.9108; neighbours 4 O at 1.44–1.49 Å
S ×4 at 0.1922 0.1647 0.9104; neighbours 4 O at 1.44–1.50 Å
O ×4 at 0.0082 0.7796 0.3168; neighbours 1 P at 1.51 Å, 1 Ca at 2.23 Å, 1 Na at 2.29 Å
O ×4 at 0.4110 0.6304 0.2996; neighbours 1 S at 1.45 Å, 1 Ca at 2.21 Å
O ×4 at 0.1149 0.1115 0.3094; neighbours 1 S at 1.44 Å, 1 Ca at 2.22 Å
O ×4 at 0.4828 0.6843 0.7059; neighbours 1 P at 1.57 Å, 1 Sc at 2.02 Å, 2 Na at 2.65–2.94 Å
O ×4 at 0.1030 0.9125 0.7017; neighbours 1 S at 1.48 Å, 1 Sc at 2.14 Å
O ×4 at 0.4045 0.3684 0.6922; neighbours 1 S at 1.48 Å, 1 Sc at 2.10 Å
O ×4 at 0.1936 0.2670 0.6393; neighbours 1 S at 1.46 Å, 1 Ca at 2.28 Å, 1 Na at 2.69 Å
O ×4 at 0.0611 0.5796 0.6163; neighbours 1 S at 1.47 Å, 1 Ca at 2.28 Å, 1 Na at 2.46 Å
O ×4 at 0.2758 0.6221 0.6497; neighbours 1 P at 1.51 Å, 1 Ca at 2.20 Å, 1 Na at 2.27 Å
O ×4 at 0.1549 0.6770 0.0362; neighbours 1 S at 1.48 Å, 1 Sc at 2.14 Å, 1 Na at 3.04 Å
O ×4 at 0.2632 0.4029 0.0377; neighbours 1 P at 1.55 Å, 1 Sc at 2.01 Å
O ×4 at 0.0711 0.3439 0.0141; neighbours 1 S at 1.49 Å, 1 Sc at 2.20 Å, 1 Na at 2.45 Å
O ×4 at 0.3056 0.8040 0.9572; neighbours 1 S at 1.44 Å, 1 Ca at 2.21 Å
O ×4 at 0.2518 0.1487 0.9604; neighbours 1 S at 1.44 Å, 1 Ca at 2.18 Å
O ×4 at 0.4564 0.1053 0.9919; neighbours 1 P at 1.51 Å, 1 Ca at 2.23 Å, 1 Na at 2.30 Å
O ×4 at 0.3173 0.2277 0.3515; neighbours 1 S at 1.49 Å, 1 Sc at 2.24 Å, 1 Na at 2.55 Å
O ×4 at 0.4257 0.9403 0.3820; neighbours 1 P at 1.58 Å, 1 Sc at 2.01 Å, 1 Na at 2.61 Å
O ×4 at 0.2326 0.8816 0.3545; neighbours 1 S at 1.48 Å, 1 Sc at 2.14 Å
O ×4 at 0.4085 0.3702 0.4201; neighbours 1 S at 1.48 Å, 2 Na at 2.38–2.59 Å, 1 Ca at 2.45 Å
O ×4 at 0.4898 0.6924 0.4210; neighbours 1 P at 1.50 Å, 1 Ca at 2.20 Å, 1 Na at 2.31 Å
O ×4 at 0.1124 0.9175 0.4197; neighbours 1 S at 1.46 Å, 1 Ca at 2.30 Å, 2 Na at 2.63–2.99 Å
O ×4 at 0.0722 0.1483 0.5905; neighbours 1 S at 1.49 Å, 1 Sc at 2.24 Å, 2 Na at 2.30–2.60 Å
O ×4 at 0.0369 0.8405 0.5872; neighbours 1 S at 1.48 Å, 1 Sc at 2.17 Å, 1 Na at 2.69 Å
O ×4 at 0.4073 0.5798 0.5896; neighbours 1 P at 1.56 Å, 1 Sc at 2.04 Å, 2 Na at 2.32–2.67 Å
O ×4 at 0.0735 0.4013 0.7461; neighbours 1 P at 1.51 Å, 1 Ca at 2.22 Å, 1 Na at 2.40 Å
O ×4 at 0.1643 0.6907 0.7488; neighbours 1 S at 1.47 Å, 1 Ca at 2.31 Å, 2 Na at 2.43–2.48 Å
O ×4 at 0.2786 0.4238 0.7490; neighbours 1 S at 1.46 Å, 1 Ca at 2.37 Å, 2 Na at 2.42–2.84 Å
O ×4 at 0.2568 0.5771 0.9117; neighbours 1 S at 1.48 Å, 1 Sc at 2.19 Å, 1 Na at 2.50 Å
O ×4 at 0.1689 0.3269 0.9058; neighbours 1 S at 1.50 Å, 1 Sc at 2.19 Å, 2 Na at 2.38–2.42 Å
O ×4 at 0.0758 0.5665 0.9218; neighbours 1 P at 1.55 Å, 1 Sc at 2.11 Å, 2 Na at 2.40–2.45 Å
O ×4 at 0.2159 0.9180 0.0657; neighbours 1 S at 1.45 Å, 1 Ca at 2.28 Å, 1 Na at 2.47 Å
O ×4 at 0.3337 0.1730 0.0891; neighbours 1 P at 1.53 Å, 1 Ca at 2.26 Å, 2 Na at 2.29–2.50 Å
O ×4 at 0.4335 0.8480 0.0630; neighbours 1 S at 1.46 Å, 1 Ca at 2.31 Å, 1 Na at 2.86 Å
O ×4 at 0.4135 0.1059 0.2581; neighbours 1 P at 1.55 Å, 1 Sc at 2.04 Å, 1 Na at 2.37 Å
O ×4 at 0.3371 0.8269 0.2472; neighbours 1 S at 1.48 Å, 1 Sc at 2.17 Å, 1 Na at 2.43 Å
O ×4 at 0.2407 0.0785 0.2509; neighbours 1 S at 1.49 Å, 1 Sc at 2.23 Å, 2 Na at 2.31–2.49 Å
Volume 258.9 Å³ per formula unit, formation energy -4638 kJ/mol

---

Na3Ca2Sc2PS5O24
Space group P1 (No. 1), 111 atoms in the conventional cell
Cell: a = 8.886 Å, b = 8.887 Å, c = 22.553 Å, α = 89.81 °, β = 89.91 °, γ = 60.27 °
Na: neighbours 6 to 8 O at 2.27–3.04 Å
Ca: neighbours 6 to 7 O at 2.22–3.09 Å
Sc: neighbours 6 O at 1.95–2.22 Å
P: neighbours 4 O at 1.51–1.56 Å
S: neighbours 4 O at 1.45–1.49 Å
O: neighbours 0 to 1 S at 1.45–1.49 Å, 0 to 1 Sc at 1.95–2.22 Å, 0 to 2 Na at 2.27–3.04 Å, 0 to 1 P at 1.51–1.56 Å, 0 to 2 Ca at 2.22–3.09 Å
Volume 515.5 Å³ per formula unit, formation energy -8754 kJ/mol

---

Na7Ca2Sc2P5SO24
Space group P1 (No. 1), 123 atoms in the conventional cell
Cell: a = 9.060 Å, b = 9.077 Å, c = 21.925 Å, α = 89.96 °, β = 89.57 °, γ = 60.35 °
Na: neighbours 6 to 8 O at 2.23–3.03 Å
Ca: neighbours 6 to 7 O at 2.21–2.71 Å
Sc: neighbours 6 O at 1.98–2.33 Å
P: neighbours 4 O at 1.51–1.56 Å
S: neighbours 4 O at 1.45–1.50 Å
O: neighbours 0 to 1 S at 1.45–1.50 Å, 0 to 1 Sc at 1.98–2.33 Å, 1 to 3 Na at 2.23–3.03 Å, 0 to 1 P at 1.51–1.56 Å, 0 to 2 Ca at 2.21–2.71 Å
Volume 522.3 Å³ per formula unit, formation energy -11165 kJ/mol